## Crystal structure (calculated, ±0.03 eV/atom)

VSb4O12
Space group P1 (No. 1), 17 atoms in the conventional cell
Cell: a = 4.951 Å, b = 5.370 Å, c = 7.505 Å, α = 95.07 °, β = 90.09 °, γ = 90.94 °
V ×1; neighbours 6 O at 1.78–2.07 Å
Sb ×1; neighbours 6 O at 1.90–2.10 Å
Sb ×1; neighbours 6 O at 1.87–2.18 Å
Sb ×1; neighbours 6 O at 1.89–2.07 Å
Sb ×1; neighbours 6 O at 1.91–2.18 Å
O ×1; neighbours 1 V at 1.99 Å, 2 Sb at 2.00–2.07 Å
O ×1; neighbours 2 Sb at 1.89–1.93 Å
O ×1; neighbours 2 Sb at 1.93 Å
O ×1; neighbours 2 Sb at 1.97–1.98 Å, 1 V at 2.04 Å
O ×1; neighbours 2 Sb at 1.90 Å
O ×1; neighbours 2 Sb at 1.87–1.92 Å
O ×1; neighbours 1 V at 1.78 Å, 2 Sb at 2.18 Å
O ×1; neighbours 1 V at 1.86 Å, 2 Sb at 2.04–2.10 Å
O ×1; neighbours 2 Sb at 1.93–1.99 Å, 1 V at 2.07 Å
O ×1; neighbours 2 Sb at 1.93 Å
O ×1; neighbours 1 V at 1.88 Å, 2 Sb at 2.07–2.09 Å
O ×1; neighbours 2 Sb at 1.91 Å
Volume 198.7 Å³ per formula unit, formation energy -1.622 eV/atom